## Crystal structures (computed, from a machine-learned potential, ±1.2 kcal/mol per atom)

Na4MgV10H44O52
Space group P-1 (No. 2), 111 atoms in the conventional cell
Cell: a = 8.903 Å, b = 11.270 Å, c = 11.671 Å, α = 106.86 °, β = 96.34 °, γ = 100.12 °
Na ×2 at 0.7140 0.5945 0.2923; neighbours 6 O at 2.32–2.49 Å
Na ×1 at 0.5000 0.5000 0.5000; neighbours 6 O at 2.35–2.38 Å
Na ×1 at 0.5000 0.5000 0.0000; neighbours 6 O at 2.39–2.41 Å
Mg ×1 at 0.5000 0.0000 0.5000; neighbours 6 O at 2.03–2.07 Å
V ×2 at 0.0319 0.9772 0.2253; neighbours 6 O at 1.62–2.24 Å
V ×2 at 0.1718 0.2566 0.2462; neighbours 6 O at 1.60–2.29 Å
V ×2 at 0.8235 0.1704 0.2164; neighbours 6 O at 1.62–2.30 Å
V ×2 at 0.9623 0.2348 0.0060; neighbours 6 O at 1.62–2.24 Å
V ×2 at 0.1883 0.0498 0.0166; neighbours 6 O at 1.68–2.13 Å
H ×2 at 0.2480 0.6041 0.1132; neighbours 1 O at 0.97 Å
H ×2 at 0.7429 0.7442 0.1188; neighbours 1 O at 0.97 Å
H ×2 at 0.9890 0.5898 0.1775; neighbours 1 O at 0.97 Å
H ×2 at 0.6562 0.3416 0.1156; neighbours 1 O at 0.97 Å
H ×2 at 0.8055 0.4776 0.4876; neighbours 1 O at 0.96 Å
H ×2 at 0.5782 0.7412 0.1453; neighbours 1 O at 0.97 Å
H ×2 at 0.2428 0.4721 0.1266; neighbours 1 O at 0.98 Å
H ×2 at 0.9494 0.8166 0.4162; neighbours 1 O at 0.97 Å
H ×2 at 0.4051 0.8589 0.2787; neighbours 1 O at 0.98 Å
H ×2 at 0.2568 0.8536 0.3385; neighbours 1 O at 0.97 Å
H ×2 at 0.3573 0.8815 0.1112; neighbours 1 O at 0.98 Å
H ×2 at 0.6370 0.8717 0.6258; neighbours 1 O at 0.98 Å
H ×2 at 0.4901 0.3262 0.1403; neighbours 1 O at 0.97 Å
H ×2 at 0.4137 0.6073 0.2961; neighbours 1 O at 0.97 Å
H ×2 at 0.4607 0.8399 0.6313; neighbours 1 O at 0.97 Å
H ×2 at 0.7424 0.8999 0.4333; neighbours 1 O at 0.98 Å
H ×2 at 0.8796 0.8071 0.5304; neighbours 1 O at 0.97 Å
H ×2 at 0.7158 0.3811 0.3690; neighbours 1 O at 0.97 Å
H ×2 at 0.9714 0.4683 0.2140; neighbours 1 O at 0.96 Å
H ×2 at 0.5348 0.9240 0.1243; neighbours 1 O at 0.97 Å
H ×2 at 0.7484 0.0047 0.3731; neighbours 1 O at 0.98 Å
H ×2 at 0.4812 0.7151 0.4159; neighbours 1 O at 0.97 Å
O ×2 at 0.1077 0.1455 0.9191; neighbours 3 V at 1.94–1.97 Å
O ×2 at 0.8540 0.7899 0.4435; neighbours 2 H at 0.97 Å, 1 Na at 2.41 Å
O ×2 at 0.1732 0.9306 0.1024; neighbours 3 V at 1.89–2.03 Å
O ×2 at 0.3018 0.1771 0.1249; neighbours 2 V at 1.68–2.03 Å
O ×2 at 0.0613 0.8844 0.3040; neighbours 1 V at 1.62 Å
O ×2 at 0.5768 0.3894 0.1369; neighbours 2 H at 0.97 Å, 2 Na at 2.41–2.49 Å
O ×2 at 0.4860 0.6294 0.3717; neighbours 2 H at 0.97 Å, 2 Na at 2.37 Å
O ×2 at 0.7261 0.4678 0.4204; neighbours 2 H at 0.96 Å, 2 Na at 2.35 Å
O ×2 at 0.9437 0.5499 0.2326; neighbours 2 H at 0.96 Å, 1 Na at 2.32 Å
O ×2 at 0.8774 0.0432 0.2807; neighbours 2 V at 1.77–1.91 Å
O ×2 at 0.4549 0.8634 0.1406; neighbours 2 H at 0.97 Å
O ×2 at 0.6581 0.6924 0.1407; neighbours 2 H at 0.97 Å, 2 Na at 2.39 Å
O ×2 at 0.9285 0.3245 0.9249; neighbours 1 V at 1.62 Å
O ×2 at 0.3666 0.8552 0.3534; neighbours 2 H at 0.97 Å, 1 Mg at 2.06 Å
O ×2 at 0.3146 0.5507 0.1320; neighbours 2 H at 0.97 Å, 1 Na at 2.41 Å
O ×2 at 0.9958 0.2824 0.3076; neighbours 2 V at 1.81–1.83 Å
O ×2 at 0.6987 0.0140 0.0808; neighbours 2 V at 1.69–2.04 Å
O ×2 at 0.9996 0.0928 0.1009; neighbours 6 V at 2.10–2.30 Å
O ×2 at 0.1158 0.3323 0.1262; neighbours 2 V at 1.79–1.90 Å
O ×2 at 0.1826 0.1228 0.3052; neighbours 2 V at 1.84 Å
O ×2 at 0.5334 0.8639 0.5814; neighbours 2 H at 0.97 Å, 1 Mg at 2.07 Å
O ×2 at 0.3074 0.3661 0.3382; neighbours 1 V at 1.60 Å, 1 Na at 2.35 Å
O ×2 at 0.8113 0.2498 0.1016; neighbours 2 V at 1.82–1.84 Å
O ×2 at 0.6902 0.9672 0.4248; neighbours 2 H at 0.98 Å, 1 Mg at 2.03 Å
O ×2 at 0.6863 0.2080 0.2903; neighbours 1 V at 1.62 Å
O ×2 at 0.1252 0.6743 0.4424
Volume 1087.0 Å³ per formula unit, formation energy -3989 kcal/mol

Li2NiP2O7
Space group P-1 (No. 2), 24 atoms in the conventional cell
Cell: a = 4.960 Å, b = 6.854 Å, c = 8.580 Å, α = 113.51 °, β = 92.64 °, γ = 107.55 °
Li ×2 at 0.1160 0.3329 0.0064; neighbours 4 O at 1.94–2.18 Å
Li ×2 at 0.3696 0.6257 0.7515; neighbours 5 O at 2.06–2.26 Å
Ni ×2 at 0.1468 0.1587 0.3326; neighbours 5 O at 1.98–2.06 Å
P ×2 at 0.2329 0.6473 0.3920; neighbours 4 O at 1.49–1.59 Å
P ×2 at 0.4588 0.8475 0.1442; neighbours 4 O at 1.51–1.61 Å
O ×2 at 0.9490 0.6726 0.4355; neighbours 1 P at 1.52 Å, 1 Ni at 2.03 Å, 1 Li at 2.11 Å
O ×2 at 0.4452 0.7086 0.5475; neighbours 1 P at 1.49 Å, 1 Ni at 1.98 Å, 1 Li at 2.06 Å
O ×2 at 0.1915 0.4095 0.2511; neighbours 1 P at 1.54 Å, 2 Li at 1.94–2.26 Å, 1 Ni at 2.06 Å
O ×2 at 0.2175 0.0933 0.8224; neighbours 1 P at 1.52 Å, 1 Li at 1.99 Å, 1 Ni at 2.02 Å
O ×2 at 0.3017 0.6229 0.9887; neighbours 1 P at 1.52 Å, 3 Li at 1.99–2.18 Å
O ×2 at 0.3510 0.8217 0.3119; neighbours 2 P at 1.59–1.61 Å
O ×2 at 0.6474 0.9698 0.8612; neighbours 1 P at 1.51 Å, 1 Ni at 2.03 Å, 1 Li at 2.12 Å
Volume 125.2 Å³ per formula unit, formation energy -655 kcal/mol

MgErAu2
Space group Fm-3m (No. 225), 16 atoms in the conventional cell
Cell: a = 6.803 Å
Er ×4 at 0.0000 0.0000 0.5000; neighbours 8 Au at 2.95 Å, 6 Mg at 3.40 Å
Mg ×4 at 0.5000 0.0000 0.5000; neighbours 8 Au at 2.95 Å, 6 Er at 3.40 Å
Au ×8 at 0.2500 0.2500 0.7500; neighbours 4 Mg at 2.95 Å, 4 Er at 2.95 Å
Volume 78.7 Å³ per formula unit, formation energy -68 kcal/mol

LiCr6P7O24
Space group P2_1/m (No. 11), 76 atoms in the conventional cell
Cell: a = 5.414 Å, b = 27.213 Å, c = 6.373 Å, β = 107.26 °
Li ×2 at 0.5225 0.2500 0.4180; neighbours 3 O at 1.87–1.90 Å
Cr ×4 at 0.3296 0.1807 0.7079; neighbours 6 O at 2.03–2.54 Å
Cr ×4 at 0.3313 0.5963 0.9286; neighbours 6 O at 2.05–2.48 Å
Cr ×4 at 0.7251 0.5494 0.7018; neighbours 5 O at 1.98–2.36 Å
P ×4 at 0.7701 0.1078 0.6093; neighbours 4 O at 1.48–1.60 Å
P ×2 at 0.0783 0.7500 0.1300; neighbours 4 O at 1.49–1.57 Å
P ×4 at 0.1808 0.1696 0.1628; neighbours 4 O at 1.51–1.61 Å
P ×4 at 0.1708 0.4709 0.7853; neighbours 4 O at 1.49–1.59 Å
O ×4 at 0.3702 0.1671 0.0298; neighbours 1 P at 1.51 Å, 2 Cr at 2.03–2.48 Å
O ×2 at 0.3506 0.7500 0.2760; neighbours 1 P at 1.49 Å, 1 Li at 1.87 Å, 2 Cr at 2.54 Å
O ×4 at 0.9480 0.2949 0.0305; neighbours 2 P at 1.57–1.61 Å
O ×4 at 0.3938 0.9094 0.6185; neighbours 1 P at 1.53 Å, 2 Cr at 2.05–2.11 Å
O ×4 at 0.6918 0.6935 0.6165; neighbours 1 P at 1.52 Å, 1 Li at 1.90 Å, 1 Cr at 2.07 Å
O ×4 at 0.9589 0.8777 0.8243; neighbours 1 P at 1.51 Å, 2 Cr at 2.05–2.36 Å
O ×4 at 0.5987 0.3778 0.7522; neighbours 1 P at 1.53 Å, 2 Cr at 2.08–2.12 Å
O ×4 at 0.3447 0.4482 0.9981; neighbours 1 P at 1.53 Å, 2 Cr at 2.06 Å
O ×2 at 0.8659 0.7500 0.2380; neighbours 1 P at 1.51 Å, 2 Cr at 2.24 Å
O ×4 at 0.2946 0.0329 0.6056; neighbours 1 P at 1.49 Å, 1 Cr at 1.98 Å
O ×4 at 0.0392 0.8541 0.4006; neighbours 1 P at 1.48 Å, 1 Cr at 2.13 Å
O ×4 at 0.0949 0.5588 0.2720; neighbours 2 P at 1.59 Å
O ×4 at 0.9116 0.4776 0.1757; neighbours 1 P at 1.51 Å, 2 Cr at 2.03–2.39 Å
Volume 448.3 Å³ per formula unit, formation energy -2094 kcal/mol